# Crystal structures (computed, from a machine-learned potential, ±0.05 eV/atom)

AgAs
Space group C2/m (No. 12), 8 atoms in the conventional cell
Cell: a = 11.452 Å, b = 3.033 Å, c = 4.452 Å, β = 100.85 °
Ag ×4 at 0.1404 0.0000 0.0515
As ×4 at 0.3907 0.0000 0.4648
Volume 38.0 Å³ per formula unit, formation energy 0.147 eV/atom

---

Yb3Lu
Space group P6_3/mmc (No. 194), 8 atoms in the conventional cell
Cell: a = 7.300 Å, c = 5.927 Å
Yb ×6 at 0.1694 0.3388 0.2500
Lu ×2 at 0.3333 0.6667 0.7500
Volume 136.8 Å³ per formula unit, formation energy 0.109 eV/atom
Same arrangement of atoms: Tc3Re, Ag3As, SrPm3, AgSn3

---

NiRhF6
Space group R-3 (No. 148), 24 atoms in the conventional cell
Cell: a = 4.891 Å, c = 13.462 Å
Ni ×3 at 0.0000 0.0000 0.5000
Rh ×3 at 0.3333 0.6667 0.6667
F ×18 at 0.3188 0.3434 0.5845
Volume 93.0 Å³ per formula unit, formation energy -1.767 eV/atom
Same arrangement of atoms: ZnSnF6, CdSnF6, TlGaF6, CaBiF6

---

NdNb4O12
Space group P1 (No. 1), 17 atoms in the conventional cell
Cell: a = 5.402 Å, b = 5.423 Å, c = 7.981 Å, α = 90.34 °, β = 90.21 °, γ = 90.25 °
Nd ×1 at 0.7706 0.2503 0.9941
Nb ×1 at 0.7654 0.7578 0.7239
Nb ×1 at 0.2613 0.2504 0.7287
Nb ×1 at 0.2650 0.2653 0.2758
Nb ×1 at 0.7660 0.7559 0.2352
O ×1 at 0.7856 0.7934 0.4999
O ×1 at 0.2233 0.1712 0.5025
O ×1 at 0.0052 0.9907 0.8064
O ×1 at 0.0149 0.9850 0.1946
O ×1 at 0.7109 0.6882 0.0077
O ×1 at 0.2778 0.2985 0.0035
O ×1 at 0.5219 0.0238 0.7866
O ×1 at 0.9498 0.4507 0.2452
O ×1 at 0.5308 0.0500 0.2174
O ×1 at 0.9681 0.4664 0.7621
O ×1 at 0.4759 0.5155 0.7240
O ×1 at 0.4518 0.5425 0.2924
Volume 233.8 Å³ per formula unit, formation energy -2.842 eV/atom

* * *

# Crystal structure (±0.03 eV per atom)

### SiO2
Space group Imma (No. 74), 96 atoms in the conventional cell
Cell: a = 14.246 Å, b = 14.497 Å, c = 19.927 Å
Si ×8; neighbours 4 O at 1.61–1.66 Å, 1 Si at 2.34 Å
Si ×16; neighbours 4 O at 1.61 Å
Si ×8; neighbours 4 O at 1.62–1.65 Å, 1 Si at 2.33 Å
O ×16; neighbours 2 Si at 1.62 Å
O ×8; neighbours 2 Si at 1.66 Å
O ×8; neighbours 2 Si at 1.64 Å
O ×16; neighbours 2 Si at 1.61 Å
O ×8; neighbours 2 Si at 1.62 Å
O ×8; neighbours 2 Si at 1.62 Å
Volume 128.6 Å³ per formula unit, formation energy −8.93 eV per formula unit